PuPt5 polymorphs (computed, machine-learned potential, ±7 meV/atom)

a) P6/mmm, 106.9 Å³ per formula unit, relative energy 0 meV/atom
   Pu: 18 Pt at 3.06–3.44 Å, 2 Pu at 4.38 Å
   Pt: 8 Pt at 2.65–2.67 Å, 4 Pu at 3.44 Å
   Pt: 9 Pt at 2.67–3.06 Å, 3 Pu at 3.06 Å

b) F-43m, 102.1 Å³ per formula unit, relative energy 24 meV/atom
   Pu: 16 Pt at 3.08–3.21 Å
   Pt: 12 Pt at 3.07 Å, 4 Pu at 3.21 Å
   Pt: 9 Pt at 2.61–3.07 Å, 3 Pu at 3.08 Å